EVO4 (I4_1/amd), E = La, Pr, Nd, Sm, Gd, Tb, Dy, Er and Tm (computed, machine-learned potential, ±3 kJ/mol per atom)

compound  a (Å)  c (Å)  E–O distance (Å)  formation energy (kJ/mol)
LaVO4     7.446  6.519  2.46              -1850
PrVO4     7.336  6.437  2.41              -1837
NdVO4     7.303  6.409  2.39              -1839
SmVO4     7.243  6.359  2.36              -1838
GdVO4     7.191  6.319  2.33              -1841
TbVO4     7.152  6.296  2.31              -1847
DyVO4     7.127  6.280  2.30              -1852
ErVO4     7.083  6.242  2.28              -1859
TmVO4     7.055  6.228  2.27              -1852


V4O9 polymorphs (±2 kcal/mol)

1) C2/m, 173.8 Å³ per formula unit, relative energy 1.2 kcal/mol; a = 8.171 Å, b = 10.374 Å, c = 16.405 Å, β = 90.2 °
   V: 4 to 6 O at 1.60–2.35 Å
   O: 1 to 3 V at 1.60–2.35 Å
2) P-4, 154.7 Å³ per formula unit, relative energy 9.2 kcal/mol; a = 8.459 Å, c = 4.323 Å
   V: 5 O at 1.58–2.07 Å
   O: 1 to 4 V at 1.58–2.07 Å
3) Pnma, 151.3 Å³ per formula unit, relative energy 0.0 kcal/mol; a = 17.951 Å, b = 3.619 Å, c = 9.317 Å
   V: 5 to 6 O at 1.58–2.51 Å
   O: 1 to 4 V at 1.58–2.51 Å


V5O12 polymorphs (±3 kcal/mol)

1) C2, 234.9 Å³ per formula unit, relative energy 9.5 kcal/mol
   V: 4 to 6 O at 1.59–1.99 Å
   O: 1 to 2 V at 1.59–1.99 Å
2) P2_1/c, 251.4 Å³ per formula unit, relative energy 7.3 kcal/mol
   V: 4 to 6 O at 1.63–2.21 Å
   O: 2 V at 1.63–2.21 Å
3) P1, 184.7 Å³ per formula unit, relative energy 0.0 kcal/mol
   V: 6 O at 1.62–2.24 Å
   O: 2 to 3 V at 1.62–2.24 Å
4) P1, 198.3 Å³ per formula unit, relative energy 19.1 kcal/mol
   V: 6 O at 1.62–2.56 Å, 1 to 2 V at 2.69–2.72 Å
   O: 2 to 3 V at 1.62–2.56 Å


Lowest-energy products of mixtures of solids, 0 K

V2O5 + 5 Ca -> 2 V + 5 CaO
Formation energies (eV): V2O5 -16.271; Ca 0.000; V 0.000; CaO -6.584.
ΔE = 2×(0.000) + 5×(-6.584) − 1×(-16.271) − 5×(0.000) ≈ -16.65 ± 0.2 eV

GeS2 + Rb2S -> Rb2GeS3
Formation energies (eV): GeS2 -1.32; Rb2S -3.64; Rb2GeS3 -6.84.
ΔE = 1×(-6.84) − 1×(-1.32) − 1×(-3.64) = -1.88 ± 0.14 eV

TmN + 2 Zr -> Tm + Zr2N
Formation energies (eV): TmN -3.93; Zr 0.00; Tm 0.00; Zr2N -4.00.
ΔE = 1×(0.00) + 1×(-4.00) − 1×(-3.93) − 2×(0.00) = -0.07 ± 0.3 eV

3 PCl5 + 5 Ir -> 4 IrCl3 + PCl3 + IrP2
Formation energies (eV): PCl5 -4.533; Ir 0.000; IrCl3 -2.662; PCl3 -3.309; IrP2 -2.276.
ΔE = 4×(-2.662) + 1×(-3.309) + 1×(-2.276) − 3×(-4.533) − 5×(0.000) ≈ -2.63 ± 0.5 eV

Rh2S3 + 22 CoS -> 3 Co2S3 + 2 Co8RhS8
Formation energies (eV): Rh2S3 -2.9113; CoS -0.8555; Co2S3 -2.5869; Co8RhS8 -9.1967.
ΔE = 3×(-2.5869) + 2×(-9.1967) − 1×(-2.9113) − 22×(-0.8555) ≈ -4.42 ± 0.9 eV

Y2O3 + Mn: no products of lower energy found

ZrO2 + Rh: no products of lower energy found

Bi2Te3 + 2 Er -> 2 Bi + Er2Te3
Formation energies (eV): Bi2Te3 -0.861; Er 0.000; Bi 0.000; Er2Te3 -8.255.
ΔE = 2×(0.000) + 1×(-8.255) − 1×(-0.861) − 2×(0.000) ≈ -7.39 ± 0.3 eV

AlN + Ca: no products of lower energy found

BaO + Nb: no products of lower energy found


V3O7 polymorphs (±7 meV/atom)

1) C2/c, 121.6 Å³ per formula unit, relative energy 0 meV/atom
   V: 5 to 6 O at 1.58–2.72 Å
   O: 1 to 3 V at 1.58–2.72 Å

2) P31c, 148.8 Å³ per formula unit, relative energy 95 meV/atom
   V: 5 O at 1.56–2.01 Å
   O: 1 to 3 V at 1.56–2.01 Å

3) I4mm, 115.5 Å³ per formula unit, relative energy 7 meV/atom
   V: 6 O at 1.61–2.24 Å
   O: 2 to 4 V at 1.61–2.24 Å

4) Pmmn, 123.4 Å³ per formula unit, relative energy 20 meV/atom
   V: 5 to 6 O at 1.58–2.73 Å
   O: 1 to 3 V at 1.58–2.73 Å

5) P-1, 141.0 Å³ per formula unit, relative energy 90 meV/atom
   V: 5 O at 1.56–2.04 Å
   O: 1 to 3 V at 1.56–2.04 Å


Bond lengths by coordination number

- V(IV)–O: neighbours 6, average length, median 1.90 Å, average length, middle 80% 1.88–1.95 Å, crystals 171, example Li5VP3O12
- Nb(IV)–O: neighbours 6, average length, median 2.01 Å, average length, middle 80% 1.99–2.05 Å, crystals 52, example MgY2Nb2O8
- Ta(IV)–O: neighbours 6, average length, median 2.03 Å, average length, middle 80% 2.01–2.06 Å, crystals 12, example SrTaO3


Lowest-energy products of mixtures of solids, 0 K

10 V2O5 + 25 Mn -> 14 MnO + 2 VMn + 9 MnV2O4
Formation energies (eV): V2O5 -16.2711; Mn 0.0000; MnO -4.0835; VMn -0.4696; MnV2O4 -17.2449.
ΔE = 14×(-4.0835) + 2×(-0.4696) + 9×(-17.2449) − 10×(-16.2711) − 25×(0.0000) ≈ -50.60 ± 0.8 eV

GeBr4 + 4 Hg -> Ge + 2 Hg2Br2
Formation energies (eV): GeBr4 -3.578; Hg 0.000; Ge 0.000; Hg2Br2 -1.975.
ΔE = 1×(0.000) + 2×(-1.975) − 1×(-3.578) − 4×(0.000) ≈ -0.37 ± 0.18 eV

2 SbF3 + 3 Sr -> 2 Sb + 3 SrF2
Formation energies (eV): SbF3 -9.6728; Sr 0.0000; Sb 0.0000; SrF2 -12.7675.
ΔE = 2×(0.0000) + 3×(-12.7675) − 2×(-9.6728) − 3×(0.0000) ≈ -18.96 ± 0.2 eV


XVO2 (I4_1/amd), X = Tb, Dy, Er and Lu (±0.03 eV per atom)

TbVO2: a 6.088 Å; c 11.499 Å; X–O distance 2.32 Å; formation energy -9.95 eV per formula unit. DyVO2: a 6.071 Å; c 11.422 Å; X–O distance 2.31 Å; formation energy -10.01 eV per formula unit. ErVO2: a 6.051 Å; c 11.289 Å; X–O distance 2.28 Å; formation energy -10.10 eV per formula unit. LuVO2: a 6.016 Å; c 11.171 Å; X–O distance 2.25 Å; formation energy -10.06 eV per formula unit.